Relaxed crystal structures (computed, ±3 kJ/mol per atom)

Na15Zn2Ta10Si15P3O72
Space group P1 (No. 1), 117 atoms in the conventional cell
Cell: a = 8.882 Å, b = 8.885 Å, c = 21.989 Å, α = 89.92 °, β = 89.86 °, γ = 60.07 °
Na: neighbours 6 to 8 O at 2.24–3.04 Å
Ta: neighbours 6 O at 1.88–2.15 Å
Zn: neighbours 5 O at 1.96–2.29 Å
Si: neighbours 4 O at 1.57–1.67 Å
P: neighbours 4 O at 1.50–1.56 Å
O: neighbours 0 to 1 Si at 1.57–1.67 Å, 0 to 1 Ta at 1.88–2.15 Å, 0 to 1 P at 1.50–1.56 Å, 0 to 3 Na at 2.24–3.04 Å, 0 to 1 Zn at 1.96–2.29 Å
Volume 1504.0 Å³ per formula unit, formation energy −32511 kJ/mol

---

Na21Zn8Ta4Si3P15O72
Space group P1 (No. 1), 123 atoms in the conventional cell
Cell: a = 8.854 Å, b = 8.866 Å, c = 21.624 Å, α = 88.99 °, β = 89.30 °, γ = 60.35 °
Na: neighbours 6 to 8 O at 2.24–3.04 Å
Ta: neighbours 6 O at 1.87–2.07 Å
Zn: neighbours 5 to 6 O at 1.92–2.28 Å
Si: neighbours 4 O at 1.56–1.70 Å
P: neighbours 4 O at 1.49–1.62 Å
O: neighbours 0 to 1 P at 1.49–1.62 Å, 0 to 1 Zn at 1.92–2.28 Å, 0 to 3 Na at 2.24–3.04 Å, 0 to 1 Ta at 1.87–2.07 Å, 0 to 1 Si at 1.56–1.70 Å
Volume 1474.8 Å³ per formula unit, formation energy −30283 kJ/mol

---

Na9Zn4Ta8Si3P15O72
Space group P1 (No. 1), 111 atoms in the conventional cell
Cell: a = 8.695 Å, b = 8.698 Å, c = 22.035 Å, α = 89.67 °, β = 89.79 °, γ = 60.14 °
Na: neighbours 5 to 8 O at 2.24–2.88 Å
Ta: neighbours 6 O at 1.85–2.08 Å
Zn: neighbours 6 O at 1.96–2.31 Å
Si: neighbours 4 O at 1.56–1.67 Å
P: neighbours 4 O at 1.47–1.60 Å
O: neighbours 0 to 1 P at 1.47–1.60 Å, 0 to 1 Zn at 1.96–2.31 Å, 0 to 2 Na at 2.24–2.88 Å, 0 to 1 Ta at 1.85–2.08 Å, 0 to 1 Si at 1.56–1.67 Å
Volume 1445.1 Å³ per formula unit, formation energy −28700 kJ/mol